Relaxed crystal structures (computed, ±1.2 kcal/mol per atom)

### Ca2Ta2O6F
Space group F-43m (No. 216), 88 atoms in the conventional cell
Cell: a = 10.225 Å
Ca ×16; neighbours 2 F at 2.19–2.24 Å, 6 O at 2.40–2.56 Å
Ta ×16; neighbours 6 O at 2.00–2.02 Å
O ×24; neighbours 2 Ta at 2.02 Å, 2 Ca at 2.56 Å
O ×24; neighbours 2 Ta at 2.00 Å, 2 Ca at 2.40 Å
F ×4; neighbours 4 Ca at 2.19 Å
F ×4; neighbours 4 Ca at 2.24 Å
Volume 133.6 Å³ per formula unit, formation energy -855 kcal/mol

### Co2SbAs
Space group P-6m2 (No. 187), 4 atoms in the conventional cell
Cell: a = 3.702 Å, c = 5.123 Å
Co ×2; neighbours 2 Co at 2.43–2.69 Å, 3 As at 2.46 Å, 3 Sb at 2.53 Å
Sb ×1; neighbours 6 Co at 2.53 Å
As ×1; neighbours 6 Co at 2.46 Å
Volume 60.8 Å³ per formula unit, formation energy -21 kcal/mol

### Re2C3I4O3
Space group C2/c (No. 15), 96 atoms in the conventional cell
Cell: a = 22.170 Å, b = 8.709 Å, c = 12.276 Å, β = 94.82 °
Re ×8; neighbours 1 Re at 2.24 Å, 5 I at 2.67–3.32 Å
Re ×8; neighbours 3 C at 1.91–1.92 Å, 3 I at 2.79–2.82 Å
C ×8; neighbours 1 O at 1.15 Å, 1 Re at 1.91 Å
C ×8; neighbours 1 O at 1.15 Å, 1 Re at 1.91 Å
C ×8; neighbours 1 O at 1.15 Å, 1 Re at 1.92 Å
I ×8; neighbours 2 Re at 2.70–2.79 Å
I ×8; neighbours 2 Re at 2.67–3.32 Å
I ×8; neighbours 2 Re at 2.72–2.80 Å
I ×8; neighbours 2 Re at 2.73–2.82 Å
O ×8; neighbours 1 C at 1.15 Å
O ×8; neighbours 1 C at 1.15 Å
O ×8; neighbours 1 C at 1.15 Å
Volume 295.2 Å³ per formula unit, formation energy -129 kcal/mol